Crystal structures (calculated, from a machine-learned potential, ±5 kJ/mol per atom)

PrDyC4
Space group P4/mmm (No. 123), 6 atoms in the conventional cell
Cell: a = 3.737 Å, c = 6.291 Å
Pr ×1 at 0.0000 0.0000 0.0000; neighbours 10 C at 2.50–2.72 Å, 4 Pr at 3.74 Å, 8 Dy at 4.11 Å
Dy ×1 at 0.5000 0.5000 0.5000; neighbours 10 C at 2.50–2.72 Å, 4 Dy at 3.74 Å, 8 Pr at 4.11 Å
C ×2 at 0.0000 0.0000 0.6023; neighbours 1 C at 1.29 Å, 1 Pr at 2.50 Å, 4 Dy at 2.72 Å
C ×2 at 0.5000 0.5000 0.1034; neighbours 1 C at 1.30 Å, 1 Dy at 2.50 Å, 4 Pr at 2.72 Å
Volume 87.9 Å³ per formula unit, formation energy -179 kJ/mol

---

Mn3Tl
Space group Pm-3m (No. 221), 4 atoms in the conventional cell
Cell: a = 4.083 Å
Mn ×3 at 0.5000 0.0000 0.0000; neighbours 4 Tl at 2.89 Å, 8 Mn at 2.89 Å
Tl ×1 at 0.5000 0.5000 0.5000; neighbours 12 Mn at 2.89 Å
Volume 68.1 Å³ per formula unit, formation energy 70 kJ/mol

---

Pr2Sb
Space group I4/mmm (No. 139), 12 atoms in the conventional cell
Cell: a = 4.494 Å, c = 17.662 Å
Pr ×4 at 0.5000 0.0000 0.0000; neighbours 12 Pr at 3.18–4.49 Å, 4 Sb at 3.31 Å
Pr ×4 at 0.0000 0.0000 0.6794; neighbours 5 Sb at 3.23–3.26 Å, 12 Pr at 3.88–4.49 Å
Sb ×4 at 0.0000 0.0000 0.8623; neighbours 9 Pr at 3.23–3.31 Å
Volume 89.2 Å³ per formula unit, formation energy -304 kJ/mol

---

AgInS2
Space group R-3m (No. 166), 12 atoms in the conventional cell
Cell: a = 3.747 Å, c = 19.160 Å
In ×3 at 0.0000 0.0000 0.0000; neighbours 6 S at 2.62 Å
Ag ×3 at 0.3333 0.6667 0.1667; neighbours 6 S at 2.76 Å
S ×6 at 0.6667 0.3333 0.0772; neighbours 3 In at 2.62 Å, 3 Ag at 2.76 Å
Volume 77.7 Å³ per formula unit, formation energy -204 kJ/mol

* * *

Crystal structures (±0.05 eV/atom)

### Y2MnS4
Space group Cmc2_1 (No. 36), 28 atoms in the conventional cell
Cell: a = 3.769 Å, b = 12.386 Å, c = 12.759 Å
Y ×4 at 0.0000 0.1178 0.2142; neighbours 7 S at 2.70–2.96 Å
Y ×4 at 0.0000 0.3602 0.4174; neighbours 6 S at 2.68–2.74 Å
Mn ×4 at 0.0000 0.3750 0.0535; neighbours 6 S at 2.53–2.63 Å
S ×4 at 0.5000 0.2089 0.3639; neighbours 1 Mn at 2.63 Å, 4 Y at 2.74–2.91 Å
S ×4 at 0.0000 0.0140 0.0051; neighbours 2 Mn at 2.63 Å, 3 Y at 2.69–2.96 Å
S ×4 at 0.5000 0.2396 0.1051; neighbours 2 Mn at 2.61 Å, 3 Y at 2.69–2.79 Å
S ×4 at 0.0000 0.4625 0.2327; neighbours 1 Mn at 2.53 Å, 3 Y at 2.68–2.70 Å
Volume 148.9 Å³ per formula unit, formation energy -2.049 eV/atom

### Rb3TbCl6
Space group Fm-3m (No. 225), 40 atoms in the conventional cell
Cell: a = 11.294 Å
Rb ×8 at 0.2500 0.2500 0.7500; neighbours 12 Cl at 4.00 Å
Rb ×4 at 0.0000 0.0000 0.5000; neighbours 6 Cl at 3.02 Å
Tb ×4 at 0.0000 0.0000 0.0000; neighbours 6 Cl at 2.62 Å
Cl ×24 at 0.7322 0.0000 0.5000; neighbours 1 Tb at 2.62 Å, 5 Rb at 3.02–4.00 Å
Volume 360.1 Å³ per formula unit, formation energy -2.379 eV/atom
Same arrangement of atoms: Rb3BiF6, K3CoF6, Rb3SmCl6, K3TaI6

### Na4SnO4
Space group P-1 (No. 2), 18 atoms in the conventional cell
Cell: a = 5.849 Å, b = 5.860 Å, c = 8.799 Å, α = 82.31 °, β = 71.15 °, γ = 68.54 °
Na ×2 at 0.2554 0.2428 0.0074; neighbours 4 O at 2.29–2.37 Å
Na ×2 at 0.0191 0.2643 0.4364; neighbours 5 O at 2.33–2.55 Å
Na ×2 at 0.4369 0.2484 0.5958; neighbours 5 O at 2.36–2.58 Å
Na ×2 at 0.1120 0.7193 0.1951; neighbours 4 O at 2.30–2.34 Å
Sn ×2 at 0.3405 0.7213 0.7646; neighbours 4 O at 1.94–1.97 Å
O ×2 at 0.1257 0.5177 0.8047; neighbours 1 Sn at 1.96 Å, 5 Na at 2.30–2.55 Å
O ×2 at 0.7985 0.0146 0.3789; neighbours 1 Sn at 1.97 Å, 5 Na at 2.34–2.46 Å
O ×2 at 0.3225 0.4782 0.3713; neighbours 1 Sn at 1.96 Å, 5 Na at 2.30–2.58 Å
O ×2 at 0.3508 0.8395 0.9566; neighbours 1 Sn at 1.94 Å, 3 Na at 2.29 Å
Volume 132.8 Å³ per formula unit, formation energy -1.806 eV/atom

### Tm2Ru3Ge5
Space group Ibam (No. 72), 40 atoms in the conventional cell
Cell: a = 9.715 Å, b = 12.392 Å, c = 5.662 Å
Tm ×8 at 0.2308 0.3585 0.0000; neighbours 10 Ge at 2.95–3.42 Å, 7 Ru at 3.11–3.85 Å, 4 Tm at 3.92–4.51 Å
Ge ×4 at 0.0000 0.5000 0.7500; neighbours 4 Ru at 2.48 Å, 2 Ge at 2.83 Å, 4 Tm at 3.18 Å
Ge ×8 at 0.0000 0.7948 0.2500; neighbours 3 Ru at 2.46–2.54 Å, 4 Ge at 2.68–2.83 Å, 4 Tm at 3.08–3.26 Å
Ge ×8 at 0.6786 0.5858 0.5000; neighbours 3 Ru at 2.39–2.48 Å, 2 Ge at 2.68 Å, 4 Tm at 2.95–3.42 Å
Ru ×4 at 0.5000 0.5000 0.7500; neighbours 6 Ge at 2.48–2.54 Å, 2 Ru at 2.83 Å, 4 Tm at 3.45 Å
Ru ×8 at 0.9110 0.6487 0.5000; neighbours 5 Ge at 2.39–2.48 Å, 5 Tm at 3.11–3.85 Å, 2 Ru at 3.32 Å
Volume 170.4 Å³ per formula unit, formation energy -0.666 eV/atom

### Ba4Sb4Se11
Space group Pnnm (No. 58), 76 atoms in the conventional cell
Cell: a = 8.856 Å, b = 27.781 Å, c = 9.167 Å
Ba ×8 at 0.1524 0.4408 0.7529; neighbours 8 Se at 3.26–3.51 Å
Ba ×8 at 0.9300 0.2092 0.7528; neighbours 9 Se at 3.33–3.61 Å
Sb ×4 at 0.4203 0.5645 0.0000; neighbours 4 Se at 2.56–3.00 Å
Sb ×4 at 0.9654 0.9274 0.0000; neighbours 3 Se at 2.58 Å
Sb ×4 at 0.6318 0.8434 0.0000; neighbours 5 Se at 2.54–3.01 Å
Sb ×4 at 0.1382 0.6605 0.0000; neighbours 3 Se at 2.57–2.59 Å
Se ×4 at 0.6043 0.9728 0.0000; neighbours 1 Se at 2.39 Å, 4 Ba at 3.36 Å
Se ×4 at 0.7772 0.7647 0.0000; neighbours 1 Sb at 2.54 Å, 4 Ba at 3.33–3.52 Å
Se ×4 at 0.0000 0.0000 0.7019; neighbours 2 Sb at 2.67 Å, 2 Ba at 3.51 Å
Se ×4 at 0.1000 0.5298 0.0000; neighbours 1 Se at 2.42 Å, 1 Sb at 3.00 Å, 4 Ba at 3.29–3.38 Å
Se ×4 at 0.2957 0.7382 0.0000; neighbours 1 Sb at 2.57 Å, 4 Ba at 3.36–3.45 Å
Se ×8 at 0.8225 0.8835 0.2058; neighbours 2 Sb at 2.58–2.77 Å, 1 Ba at 3.40 Å
Se ×4 at 0.2009 0.8729 0.0000; neighbours 1 Sb at 2.58 Å, 4 Ba at 3.26–3.42 Å
Se ×4 at 0.6543 0.6189 0.0000; neighbours 1 Sb at 2.56 Å, 4 Ba at 3.29–3.50 Å
Se ×8 at 0.0384 0.3247 0.2213; neighbours 2 Sb at 2.59–3.01 Å, 3 Ba at 3.36–3.61 Å
Volume 563.8 Å³ per formula unit, formation energy -1.216 eV/atom

### CrFeN2
Space group Pbca (No. 61), 64 atoms in the conventional cell
Cell: a = 4.977 Å, b = 10.186 Å, c = 12.532 Å
Cr ×8 at 0.2535 0.0123 0.9653; neighbours 5 N at 1.91–2.06 Å, 1 Cr at 2.55 Å, 1 Fe at 2.63 Å
Cr ×8 at 0.1963 0.3212 0.8352; neighbours 5 N at 1.92–2.23 Å, 1 Cr at 2.55 Å, 1 Fe at 2.61 Å
Fe ×8 at 0.7932 0.0560 0.8119; neighbours 4 N at 1.87–1.95 Å, 1 Fe at 2.60 Å
Fe ×8 at 0.7422 0.2652 0.9289; neighbours 4 N at 1.86–1.93 Å, 1 Fe at 2.60 Å, 2 Cr at 2.61–2.63 Å
N ×8 at 0.0455 0.3555 0.9902; neighbours 2 Fe at 1.87–1.93 Å, 3 Cr at 1.91–2.11 Å
N ×8 at 0.5514 0.4246 0.9044; neighbours 2 Fe at 1.91–1.93 Å, 3 Cr at 1.92–2.23 Å
N ×8 at 0.8689 0.2388 0.7908; neighbours 2 Fe at 1.86–1.92 Å, 2 Cr at 1.92–1.98 Å
N ×8 at 0.5813 0.5004 0.6790; neighbours 2 Fe at 1.87–1.95 Å, 2 Cr at 1.92–1.99 Å
Volume 39.7 Å³ per formula unit, formation energy 0.028 eV/atom